Sr2ZnWO6 polymorphs (calculated, ±1.5 kcal/mol)

1) I4/m, 123.4 Å³ per formula unit, relative energy 0.2 kcal/mol; a = 5.551 Å, c = 8.010 Å
   Sr (0.500, 0.000, 0.250): 12 O at 2.58–3.05 Å
   Zn (0.000, 0.000, 0.500): 6 O at 2.07–2.09 Å
   W (0.500, 0.500, 0.500): 6 O at 1.91 Å
   O (0.718, 0.803, 0.000): 1 W at 1.91 Å, 1 Zn at 2.07 Å, 4 Sr at 2.58–3.05 Å
   O (0.000, 0.000, 0.239): 1 W at 1.92 Å, 1 Zn at 2.09 Å, 4 Sr at 2.78 Å

2) P2_1/c, 123.5 Å³ per formula unit, relative energy 0.0 kcal/mol; a = 5.604 Å, b = 5.585 Å, c = 9.677 Å, β = 125.3 °
   Sr (0.248, 0.982, 0.751): 12 O at 2.53–3.15 Å
   Zn (0.500, 0.000, 0.500): 6 O at 2.08 Å
   W (0.000, 0.500, 0.500): 6 O at 1.91 Å
   O (0.814, 0.236, 0.528): 1 W at 1.91 Å, 1 Zn at 2.09 Å, 4 Sr at 2.55–3.15 Å
   O (0.765, 0.716, 0.527): 1 W at 1.91 Å, 1 Zn at 2.08 Å, 4 Sr at 2.55–3.14 Å
   O (0.292, 0.507, 0.739): 1 W at 1.91 Å, 1 Zn at 2.08 Å, 4 Sr at 2.53–3.09 Å

3) Fm-3m, 123.9 Å³ per formula unit, relative energy 2.8 kcal/mol; a = 7.914 Å
   Sr (0.750, 0.250, 0.250): 12 O at 2.80 Å
   Zn (0.000, 0.000, 0.500): 6 O at 2.05 Å
   W (0.000, 0.500, 0.500): 6 O at 1.90 Å
   O (0.000, 0.000, 0.759): 1 W at 1.90 Å, 1 Zn at 2.05 Å, 4 Sr at 2.80 Å